Reactions of solids, 0 K (calculated, from a machine-learned potential)

3 BeBr2 + 2 YCl3 -> 3 BeCl2 + 2 YBr3   -72 ± 12 kJ/mol
BaO + ZnS -> BaS + ZnO   -71 ± 9 kJ/mol
3 MgCl2 + 2 NdI3 -> 3 MgI2 + 2 NdCl3   -59 ± 12 kJ/mol


Ca3N2 + 2 NdBr3 -> 3 CaBr2 + 2 NdN   -535 ± 40 kJ/mol
Y2Se3 + 2 NdI3 -> 2 YI3 + Nd2Se3   -79 ± 40 kJ/mol
2 AgF + CaTe -> Ag2Te + CaF2   -492 ± 17 kJ/mol
Na2S + Ag2O -> Na2O + Ag2S   -37 ± 13 kJ/mol
2 Lu2Se3 + 3 HfI4 -> 4 LuI3 + 3 HfSe2   -30 ± 70 kJ/mol
3 BaCl2 + Nd2S3 -> 3 BaS + 2 NdCl3   268 ± 30 kJ/mol